# Relaxed crystal structures (computed, from a machine-learned potential, ±1.2 kcal/mol per atom)

### KMg14La
Space group Amm2 (No. 38), 32 atoms in the conventional cell
Cell: a = 10.632 Å, b = 6.607 Å, c = 11.607 Å
K ×2 at 0.0000 0.5000 0.6648; neighbours 2 La at 3.31 Å, 10 Mg at 3.33–3.45 Å
La ×2 at 0.0000 0.0000 0.6543; neighbours 10 Mg at 3.30–3.40 Å, 2 K at 3.31 Å
Mg ×2 at 0.5000 0.5000 0.6733; neighbours 12 Mg at 3.15–3.40 Å
Mg ×2 at 0.5000 0.0000 0.6713; neighbours 12 Mg at 3.13–3.40 Å
Mg ×4 at 0.0000 0.7603 0.9122; neighbours 8 Mg at 3.17–3.47 Å, 2 La at 3.30–3.39 Å, 2 K at 3.33 Å
Mg ×4 at 0.5000 0.7532 0.9161; neighbours 12 Mg at 3.12–3.40 Å
Mg ×8 at 0.2691 0.2481 0.5815; neighbours 10 Mg at 3.12–3.47 Å, 1 La at 3.40 Å, 1 K at 3.45 Å
Mg ×4 at 0.2551 0.5000 0.8433; neighbours 11 Mg at 3.21–3.47 Å, 1 K at 3.41 Å
Mg ×4 at 0.2526 0.0000 0.8328; neighbours 11 Mg at 3.23–3.35 Å, 1 La at 3.39 Å
Volume 407.7 Å³ per formula unit, formation energy 39 kcal/mol

### KMg14La
Space group P-6m2 (No. 187), 16 atoms in the conventional cell
Cell: a = 6.747 Å, c = 10.473 Å
K ×1 at 0.0000 0.0000 0.0000; neighbours 12 Mg at 3.35–3.37 Å
La ×1 at 0.0000 0.0000 0.5000; neighbours 12 Mg at 3.29–3.37 Å
Mg ×3 at 0.0077 0.5038 0.0000; neighbours 10 Mg at 3.25–3.45 Å, 2 K at 3.37 Å
Mg ×3 at 0.0114 0.5057 0.5000; neighbours 10 Mg at 3.19–3.49 Å, 2 La at 3.37 Å
Mg ×6 at 0.1745 0.8255 0.2534; neighbours 8 Mg at 3.19–3.37 Å, 1 La at 3.29 Å, 1 K at 3.35 Å
Mg ×2 at 0.6667 0.3333 0.2548; neighbours 12 Mg at 3.26–3.37 Å
Volume 412.8 Å³ per formula unit, formation energy 30 kcal/mol

### KMg6LaO8
Space group P4/mmm (No. 123), 16 atoms in the conventional cell
Cell: a = 4.571 Å, c = 9.210 Å
K ×1 at 0.5000 0.5000 0.0000; neighbours 6 O at 2.29–2.33 Å
La ×1 at 0.5000 0.5000 0.5000; neighbours 6 O at 2.28 Å
Mg ×1 at 0.0000 0.0000 0.0000; neighbours 6 O at 2.27–2.29 Å
Mg ×1 at 0.0000 0.0000 0.5000; neighbours 6 O at 2.29–2.34 Å
Mg ×4 at 0.5000 0.0000 0.2220; neighbours 6 O at 2.04–2.56 Å
O ×2 at 0.5000 0.5000 0.2526; neighbours 1 La at 2.28 Å, 4 Mg at 2.30 Å, 1 K at 2.33 Å
O ×2 at 0.0000 0.0000 0.2463; neighbours 6 Mg at 2.27–2.34 Å
O ×2 at 0.5000 0.0000 0.0000; neighbours 4 Mg at 2.04–2.29 Å, 2 K at 2.29 Å
O ×2 at 0.5000 0.0000 0.5000; neighbours 2 La at 2.29 Å, 4 Mg at 2.29–2.56 Å
Volume 192.4 Å³ per formula unit, formation energy -955 kcal/mol
Same arrangement of atoms: NaMg6GaO8, SrMg6TiO8, Mg6CuMnO8, Mg6NiNbO8